# Relaxed crystal structure (calculated, from a machine-learned potential, ±0.7 kcal/mol per atom)

Na4ZnTi3P6O24
Space group P1 (No. 1), 114 atoms in the conventional cell
Cell: a = 8.600 Å, b = 8.615 Å, c = 21.531 Å, α = 89.92 °, β = 90.00 °, γ = 60.18 °
Na: neighbours 6 to 8 O at 2.23–3.02 Å
Ti: neighbours 6 O at 1.84–2.06 Å
Zn: neighbours 5 to 6 O at 1.96–2.20 Å
P: neighbours 4 O at 1.49–1.58 Å
O: neighbours 1 P at 1.49–1.58 Å, 0 to 1 Zn at 1.96–2.20 Å, 0 to 3 Na at 2.23–3.02 Å, 0 to 1 Ti at 1.84–2.06 Å
Volume 461.3 Å³ per formula unit, formation energy -2372 kcal/mol

* * *

# Relaxed crystal structure (±0.03 eV/atom)

Na2Zn2Ti2SiS5O24
Space group P1 (No. 1), 108 atoms in the conventional cell
Cell: a = 8.481 Å, b = 8.486 Å, c = 21.843 Å, α = 89.74 °, β = 89.71 °, γ = 60.13 °
Na: neighbours 6 to 7 O at 2.24–3.04 Å
Ti: neighbours 6 O at 1.74–2.16 Å
Zn: neighbours 6 O at 1.88–2.27 Å
Si: neighbours 4 O at 1.56–1.70 Å
S: neighbours 4 O at 1.43–1.53 Å
O: neighbours 0 to 1 Si at 1.56–1.70 Å, 0 to 1 Zn at 1.88–2.27 Å, 0 to 1 Na at 2.24–3.04 Å, 0 to 1 S at 1.43–1.53 Å, 0 to 1 Ti at 1.74–2.16 Å
Volume 454.4 Å³ per formula unit, formation energy -2.085 eV/atom

* * *

# Relaxed crystal structure (±0.03 eV per atom)

### MgZn2Ti2O6
Space group P1 (No. 1), 11 atoms in the conventional cell
Cell: a = 5.147 Å, b = 5.148 Å, c = 5.726 Å, α = 115.06 °, β = 90.06 °, γ = 119.97 °
Mg ×1; neighbours 6 O at 2.01–2.08 Å
Ti ×1; neighbours 6 O at 1.91–2.24 Å
Ti ×1; neighbours 6 O at 1.91–2.25 Å
Zn ×1; neighbours 3 O at 1.90–1.92 Å
Zn ×1; neighbours 6 O at 2.03–2.13 Å
O ×1; neighbours 2 Ti at 1.91–2.08 Å, 1 Mg at 2.08 Å, 1 Zn at 2.13 Å
O ×1; neighbours 2 Ti at 2.02 Å, 1 Mg at 2.08 Å, 1 Zn at 2.11 Å
O ×1; neighbours 2 Ti at 1.91–2.08 Å, 1 Mg at 2.08 Å, 1 Zn at 2.12 Å
O ×1; neighbours 2 Zn at 1.90–2.03 Å, 1 Mg at 2.01 Å, 2 Ti at 2.24 Å
O ×1; neighbours 2 Zn at 1.92–2.07 Å, 1 Mg at 2.05 Å, 2 Ti at 2.16–2.22 Å
O ×1; neighbours 2 Zn at 1.92–2.08 Å, 1 Mg at 2.04 Å, 2 Ti at 2.16–2.22 Å
Volume 114.6 Å³ per formula unit, formation energy -27.85 eV per formula unit

* * *

# Relaxed crystal structures (±0.03 eV/atom)

Na6Zn3TiP4S2O24
Space group P1 (No. 1), 120 atoms in the conventional cell
Cell: a = 8.738 Å, b = 8.766 Å, c = 21.515 Å, α = 91.14 °, β = 90.83 °, γ = 119.35 °
Na: neighbours 5 to 8 O at 2.23–3.04 Å
Ti: neighbours 6 O at 1.84–2.14 Å
Zn: neighbours 4 to 6 O at 1.93–2.35 Å
P: neighbours 4 O at 1.49–1.59 Å
S: neighbours 4 O at 1.44–1.50 Å
O: neighbours 0 to 1 S at 1.44–1.50 Å, 0 to 1 Zn at 1.93–2.35 Å, 0 to 3 Na at 2.23–3.04 Å, 0 to 1 P at 1.49–1.59 Å, 0 to 1 Ti at 1.84–2.14 Å
Volume 478.6 Å³ per formula unit, formation energy -2.331 eV/atom

---

Na3Zn3TiPS5O24
Space group P1 (No. 1), 111 atoms in the conventional cell
Cell: a = 8.593 Å, b = 8.597 Å, c = 21.648 Å, α = 89.96 °, β = 89.87 °, γ = 60.19 °
Na: neighbours 6 to 8 O at 2.26–2.95 Å
Ti: neighbours 6 O at 1.77–2.05 Å
Zn: neighbours 5 to 6 O at 1.92–2.30 Å
P: neighbours 4 O at 1.49–1.62 Å
S: neighbours 4 O at 1.44–1.51 Å
O: neighbours 0 to 1 S at 1.44–1.51 Å, 0 to 1 Zn at 1.92–2.30 Å, 0 to 2 Na at 2.26–2.95 Å, 0 to 1 P at 1.49–1.62 Å, 0 to 1 Ti at 1.77–2.05 Å
Volume 462.6 Å³ per formula unit, formation energy -1.996 eV/atom

* * *

# Relaxed crystal structures (±0.7 kcal/mol per atom)

ZnTiO2
Space group P-1 (No. 2), 16 atoms in the conventional cell
Cell: a = 2.871 Å, b = 7.487 Å, c = 8.389 Å, α = 82.05 °, β = 80.33 °, γ = 86.07 °
Ti ×2; neighbours 5 O at 2.01–2.20 Å, 2 Ti at 2.87 Å
Ti ×2; neighbours 5 O at 1.95–2.05 Å, 2 Ti at 2.87 Å
Zn ×2; neighbours 4 O at 1.96–2.02 Å
Zn ×2; neighbours 3 O at 2.09–2.11 Å
O ×2; neighbours 3 Ti at 1.95–2.04 Å, 1 Zn at 2.02 Å
O ×2; neighbours 3 Ti at 2.00–2.05 Å, 1 Zn at 2.11 Å
O ×2; neighbours 3 Zn at 1.96–2.11 Å, 2 Ti at 2.18–2.20 Å
O ×2; neighbours 2 Zn at 2.00–2.09 Å, 2 Ti at 2.02–2.05 Å
Volume 44.0 Å³ per formula unit, formation energy -196 kcal/mol

ZnTi2O4
Space group Pnma (No. 62), 28 atoms in the conventional cell
Cell: a = 9.326 Å, b = 2.852 Å, c = 10.405 Å
Ti ×4; neighbours 6 O at 1.99–2.10 Å, 2 Ti at 2.85 Å
Ti ×4; neighbours 6 O at 1.92–2.13 Å, 2 Ti at 2.85 Å
Zn ×4; neighbours 7 O at 2.19–2.28 Å
O ×4; neighbours 3 Ti at 1.96–2.13 Å, 2 Zn at 2.19 Å
O ×4; neighbours 3 Ti at 1.92–1.99 Å, 1 Zn at 2.23 Å
O ×4; neighbours 3 Ti at 2.05–2.07 Å, 2 Zn at 2.21 Å
O ×4; neighbours 3 Ti at 2.06–2.10 Å, 2 Zn at 2.28 Å
Volume 69.2 Å³ per formula unit, formation energy -424 kcal/mol

* * *

### Na3ZnTi3P5SO24
Space group P1 (No. 1), 111 atoms in the conventional cell
Cell: a = 8.537 Å, b = 8.562 Å, c = 21.589 Å, α = 89.91 °, β = 89.70 °, γ = 60.17 °
Na: neighbours 6 to 8 O at 2.24–2.95 Å
Ti: neighbours 6 O at 1.81–2.10 Å
Zn: neighbours 6 O at 1.96–2.22 Å
P: neighbours 4 O at 1.48–1.59 Å
S: neighbours 4 O at 1.43–1.50 Å
O: neighbours 0 to 1 P at 1.48–1.59 Å, 0 to 1 Zn at 1.96–2.22 Å, 0 to 2 Na at 2.24–2.95 Å, 0 to 1 S at 1.43–1.50 Å, 0 to 1 Ti at 1.81–2.10 Å
Volume 456.3 Å³ per formula unit, formation energy -2221 kcal/mol

### Na4Zn3TiP2S4O24
Space group P1 (No. 1), 114 atoms in the conventional cell
Cell: a = 8.626 Å, b = 8.637 Å, c = 21.667 Å, α = 88.75 °, β = 89.11 °, γ = 60.31 °
Na: neighbours 6 to 8 O at 2.27–3.04 Å
Ti: neighbours 6 O at 1.86–2.07 Å
Zn: neighbours 4 to 6 O at 1.93–2.25 Å
P: neighbours 4 O at 1.48–1.59 Å
S: neighbours 4 O at 1.45–1.51 Å
O: neighbours 0 to 1 S at 1.45–1.51 Å, 0 to 1 Zn at 1.93–2.25 Å, 0 to 3 Na at 2.27–3.04 Å, 0 to 1 P at 1.48–1.59 Å, 0 to 1 Ti at 1.86–2.07 Å
Volume 467.3 Å³ per formula unit, formation energy -1848 kcal/mol

### NaZn2Ti2PS5O24
Space group P1 (No. 1), 105 atoms in the conventional cell
Cell: a = 8.353 Å, b = 8.369 Å, c = 22.150 Å, α = 90.03 °, β = 90.17 °, γ = 119.85 °
Na: neighbours 6 O at 2.36–2.73 Å
Ti: neighbours 6 O at 1.81–2.05 Å
Zn: neighbours 6 O at 1.90–2.19 Å
P: neighbours 4 O at 1.47–1.60 Å
S: neighbours 4 O at 1.42–1.52 Å
O: neighbours 0 to 1 P at 1.47–1.60 Å, 0 to 1 Ti at 1.81–2.05 Å, 0 to 1 S at 1.42–1.52 Å, 0 to 1 Zn at 1.90–2.19 Å, 0 to 1 Na at 2.36–2.73 Å
Volume 447.7 Å³ per formula unit, formation energy -1632 kcal/mol

### NaZnTiPS2O12
Space group Cc (No. 9), 216 atoms in the conventional cell
Cell: a = 14.696 Å, b = 8.509 Å, c = 21.627 Å, β = 90.56 °
Na ×4; neighbours 6 O at 2.33–2.46 Å
Na ×4; neighbours 6 O at 2.32–2.56 Å
Na ×4; neighbours 6 O at 2.32–2.74 Å
Ti ×4; neighbours 6 O at 1.82–2.03 Å
Ti ×4; neighbours 6 O at 1.83–2.04 Å
Ti ×4; neighbours 6 O at 1.78–2.11 Å
Zn ×4; neighbours 6 O at 1.91–2.15 Å
Zn ×4; neighbours 6 O at 1.92–2.24 Å
Zn ×4; neighbours 6 O at 1.91–2.18 Å
P ×4; neighbours 4 O at 1.48–1.61 Å
P ×4; neighbours 4 O at 1.48–1.58 Å
P ×4; neighbours 4 O at 1.48–1.62 Å
S ×4; neighbours 4 O at 1.45–1.49 Å
S ×4; neighbours 4 O at 1.44–1.50 Å
S ×4; neighbours 4 O at 1.44–1.51 Å
S ×4; neighbours 4 O at 1.43–1.50 Å
S ×4; neighbours 4 O at 1.43–1.50 Å
S ×4; neighbours 4 O at 1.43–1.50 Å
O ×4; neighbours 1 P at 1.61 Å, 1 Ti at 1.82 Å
O ×4; neighbours 1 S at 1.49 Å, 1 Ti at 1.98 Å
O ×4; neighbours 1 S at 1.50 Å, 1 Ti at 1.97 Å
O ×4; neighbours 1 P at 1.48 Å, 1 Zn at 1.91 Å
O ×4; neighbours 1 S at 1.44 Å, 1 Zn at 2.06 Å
O ×4; neighbours 1 S at 1.45 Å, 1 Zn at 2.04 Å
O ×4; neighbours 1 S at 1.51 Å, 1 Ti at 1.94 Å
O ×4; neighbours 1 S at 1.50 Å, 1 Ti at 1.94 Å
O ×4; neighbours 1 P at 1.58 Å, 1 Ti at 1.83 Å
O ×4; neighbours 1 S at 1.44 Å, 1 Zn at 2.03 Å
O ×4; neighbours 1 P at 1.48 Å, 1 Zn at 1.92 Å
O ×4; neighbours 1 S at 1.43 Å, 1 Zn at 2.05 Å
O ×4; neighbours 1 S at 1.48 Å, 1 Ti at 2.05 Å
O ×4; neighbours 1 S at 1.50 Å, 1 Ti at 1.97 Å
O ×4; neighbours 1 P at 1.62 Å, 1 Ti at 1.78 Å
O ×4; neighbours 1 S at 1.43 Å, 1 Zn at 1.99 Å
O ×4; neighbours 1 P at 1.48 Å, 1 Zn at 1.91 Å
O ×4; neighbours 1 S at 1.43 Å, 1 Zn at 2.02 Å
O ×4; neighbours 1 S at 1.50 Å, 1 Ti at 2.01 Å, 1 Na at 2.40 Å
O ×4; neighbours 1 P at 1.54 Å, 1 Ti at 1.98 Å, 1 Na at 2.40 Å
O ×4; neighbours 1 S at 1.49 Å, 1 Ti at 2.03 Å, 1 Na at 2.45 Å
O ×4; neighbours 1 S at 1.45 Å, 1 Zn at 2.15 Å, 1 Na at 2.37 Å
O ×4; neighbours 1 S at 1.44 Å, 1 Zn at 2.13 Å, 1 Na at 2.46 Å
O ×4; neighbours 1 P at 1.49 Å, 1 Zn at 1.99 Å, 1 Na at 2.33 Å
O ×4; neighbours 1 P at 1.56 Å, 1 Ti at 1.94 Å, 1 Na at 2.41 Å
O ×4; neighbours 1 S at 1.50 Å, 1 Ti at 2.04 Å, 1 Na at 2.44 Å
O ×4; neighbours 1 S at 1.49 Å, 1 Ti at 2.03 Å, 1 Na at 2.56 Å
O ×4; neighbours 1 S at 1.45 Å, 1 Zn at 2.09 Å, 1 Na at 2.41 Å
O ×4; neighbours 1 S at 1.45 Å, 1 Zn at 2.24 Å, 1 Na at 2.38 Å
O ×4; neighbours 1 P at 1.50 Å, 1 Zn at 1.97 Å, 1 Na at 2.32 Å
O ×4; neighbours 1 S at 1.48 Å, 1 Ti at 2.11 Å, 1 Na at 2.45 Å
O ×4; neighbours 1 P at 1.57 Å, 1 Ti at 1.87 Å, 1 Na at 2.48 Å
O ×4; neighbours 1 S at 1.49 Å, 1 Ti at 2.01 Å, 1 Na at 2.49 Å
O ×4; neighbours 1 P at 1.50 Å, 1 Zn at 1.98 Å, 1 Na at 2.32 Å
O ×4; neighbours 1 S at 1.45 Å, 1 Zn at 2.07 Å, 1 Na at 2.74 Å
O ×4; neighbours 1 S at 1.45 Å, 1 Zn at 2.18 Å, 1 Na at 2.44 Å
Volume 225.4 Å³ per formula unit, formation energy -894 kcal/mol

### Na2ZnTiP2SO12
Space group Cc (No. 9), 76 atoms in the conventional cell
Cell: a = 14.892 Å, b = 8.624 Å, c = 8.734 Å, β = 125.20 °
Na ×4; neighbours 7 O at 2.25–2.95 Å
Na ×4; neighbours 6 O at 2.34–2.64 Å
Ti ×4; neighbours 6 O at 1.83–2.08 Å
Zn ×4; neighbours 6 O at 1.96–2.24 Å
P ×4; neighbours 4 O at 1.49–1.57 Å
P ×4; neighbours 4 O at 1.50–1.60 Å
S ×4; neighbours 4 O at 1.43–1.49 Å
O ×4; neighbours 1 P at 1.50 Å, 1 Zn at 2.01 Å, 1 Na at 2.61 Å
O ×4; neighbours 1 S at 1.43 Å, 1 Zn at 2.05 Å
O ×4; neighbours 1 P at 1.50 Å, 1 Zn at 1.96 Å, 1 Na at 2.25 Å
O ×4; neighbours 1 P at 1.57 Å, 1 Ti at 1.91 Å, 2 Na at 2.47–2.95 Å
O ×4; neighbours 1 P at 1.60 Å, 1 Ti at 1.83 Å
O ×4; neighbours 1 S at 1.49 Å, 1 Ti at 2.04 Å
O ×4; neighbours 1 P at 1.49 Å, 1 Zn at 1.99 Å, 1 Na at 2.51 Å
O ×4; neighbours 1 P at 1.51 Å, 1 Zn at 2.17 Å, 2 Na at 2.32–2.39 Å
O ×4; neighbours 1 S at 1.46 Å, 1 Zn at 2.24 Å, 2 Na at 2.31–2.64 Å
O ×4; neighbours 1 P at 1.57 Å, 1 Ti at 1.88 Å, 1 Na at 2.31 Å
O ×4; neighbours 1 S at 1.49 Å, 1 Ti at 2.03 Å, 1 Na at 2.34 Å
O ×4; neighbours 1 P at 1.55 Å, 1 Ti at 2.08 Å, 2 Na at 2.41–2.44 Å
Volume 229.1 Å³ per formula unit, formation energy -1047 kcal/mol

### Na5Zn3TiP3S3O24
Space group P1 (No. 1), 117 atoms in the conventional cell
Cell: a = 8.731 Å, b = 8.746 Å, c = 21.478 Å, α = 90.04 °, β = 90.82 °, γ = 119.93 °
Na: neighbours 6 to 9 O at 2.25–3.03 Å
Ti: neighbours 6 O at 1.80–2.12 Å
Zn: neighbours 5 to 6 O at 1.89–2.33 Å
P: neighbours 4 O at 1.49–1.61 Å
S: neighbours 4 O at 1.44–1.50 Å
O: neighbours 0 to 1 S at 1.44–1.50 Å, 0 to 1 Zn at 1.89–2.33 Å, 0 to 3 Na at 2.25–3.03 Å, 0 to 1 P at 1.49–1.61 Å, 0 to 1 Ti at 1.80–2.12 Å
Volume 473.8 Å³ per formula unit, formation energy -1998 kcal/mol